Rb3NaMgRu2O8 polymorphs (computed, ±7 meV/atom)

1) P1, 237.0 Å³ per formula unit, relative energy 0 meV/atom; a = 5.654 Å, b = 5.879 Å, c = 8.574 Å, α = 96.0 °, β = 103.1 °, γ = 118.2 °
   Rb: 9 to 10 O at 2.68–3.75 Å
   Na: 5 O at 2.22–2.44 Å
   Mg: 5 O at 1.98–2.14 Å
   Ru: 5 O at 1.76–2.46 Å
   O: 1 to 2 Ru at 1.76–2.46 Å, 0 to 1 Mg at 1.98–2.14 Å, 2 to 4 Rb at 2.68–3.75 Å, 0 to 1 Na at 2.22–2.44 Å

2) C2/m, 258.5 Å³ per formula unit, relative energy 42 meV/atom; a = 14.406 Å, b = 5.926 Å, c = 6.065 Å, β = 93.0 °
   Rb: 8 to 9 O at 2.82–3.35 Å
   Na: 4 O at 2.29 Å
   Mg: 6 O at 2.00–2.52 Å
   Ru: 4 O at 1.75–1.91 Å
   O: 1 Ru at 1.75–1.91 Å, 3 to 4 Rb at 2.82–3.35 Å, 0 to 1 Mg at 2.00–2.52 Å, 0 to 1 Na at 2.29 Å

RbRuH18N6Cl4O8 polymorphs

A) R-3, 392.6 Å³ per formula unit, relative energy 0 meV/atom; a = 7.086 Å, c = 27.088 Å
   Rb: 6 O at 2.93 Å, 8 Cl at 3.34–4.12 Å
   H: 1 N at 1.02 Å
   Ru: 6 N at 2.10 Å
   N: 3 H at 1.02 Å, 1 Ru at 2.10 Å
   Cl: 0 to 4 O at 1.44 Å, 1 to 3 Rb at 3.34–4.12 Å
   O: 1 Cl at 1.44 Å, 0 to 1 Rb at 2.93 Å

B) R-3m, 387.3 Å³ per formula unit, relative energy 1 meV/atom; a = 7.047 Å, c = 27.016 Å
   Rb: 6 O at 2.89 Å, 8 Cl at 3.28–4.10 Å
   H: 1 N at 1.02 Å
   Ru: 6 N at 2.10 Å
   N: 3 H at 1.02 Å, 1 Ru at 2.10 Å
   Cl: 1 to 3 Rb at 3.28–4.10 Å, 0 to 4 O at 1.43 Å
   O: 1 Cl at 1.43 Å, 0 to 1 Rb at 2.89 Å

Isostructural Rb2ERuF6, E = Li, Na and K, I4/mmm (No. 139) (±0.03 eV/atom)

compound	a (Å)	c (Å)	formation energy (eV/atom)
Rb2LiRuF6	5.770	8.253	-2.613
Rb2NaRuF6	5.948	8.540	-2.605
Rb2KRuF6	6.254	8.968	-2.567

Isostructural Z2RuRh, Z = Pm, Tb, Dy and Tm, Fm-3m (No. 225) (±0.05 eV per atom)

Pm2RuRh: a 6.892 Å; Z–Rh distance 2.98 Å; formation energy from the elements -1.79 eV per formula unit. Tb2RuRh: a 6.782 Å; Z–Rh distance 2.94 Å; formation energy from the elements -2.26 eV per formula unit. Dy2RuRh: a 6.743 Å; Z–Rh distance 2.92 Å; formation energy from the elements -2.42 eV per formula unit. Tm2RuRh: a 6.666 Å; Z–Rh distance 2.89 Å; formation energy from the elements -2.72 eV per formula unit.

Mixtures of solids and their lowest-energy products at 0 K

RuS2 + Lu2S3: no products of lower energy found
WCl6 + 2 Lu -> W + 2 LuCl3   −13.41 ± 0.18 eV
Yb2O3 + Pd: no products of lower energy found
CrF3 + Rh: no products of lower energy found
DyBr3 + NdBr3: no products of lower energy found
5 Pr2Se3 + 4 Bi2Se3 -> 8 BiSe + Pr10Se19   −0.37 ± 1.2 eV
10 Al2O3 + 20 Lu -> 5 LuAl3 + 6 Lu2O3 + Lu3Al5O12   −27.81 ± 0.8 eV
BI3 + Bi -> B + BiI3   −1.17 ± 0.1 eV

RuS2 + Yb2S3: no products of lower energy found
FeF3 + PdF2: no products of lower energy found